# Relaxed crystal structures (calculated, ±0.04 eV per atom)

TeF6
Space group R-3 (No. 148), 21 atoms in the conventional cell
Cell: a = 5.041 Å, c = 13.869 Å
Te ×3 at 0.3333 0.6667 0.6667; neighbours 6 F at 1.82 Å
F ×18 at 0.2972 0.2922 0.9242; neighbours 1 Te at 1.82 Å
Volume 101.7 Å³ per formula unit, formation energy -14.72 eV per formula unit
Same arrangement of atoms: WCl6, ReCl6, WBr6, CrF6

TeF4
Space group P2_12_12_1 (No. 19), 20 atoms in the conventional cell
Cell: a = 5.010 Å, b = 6.429 Å, c = 9.175 Å
Te ×4 at 0.6526 0.0012 0.6269; neighbours 5 F at 1.84–2.31 Å
F ×4 at 0.2015 0.2486 0.9333; neighbours 1 Te at 1.86 Å
F ×4 at 0.5283 0.8756 0.0556; neighbours 1 Te at 1.90 Å
F ×4 at 0.9082 0.6896 0.2518; neighbours 2 Te at 2.06–2.31 Å
F ×4 at 0.6538 0.0250 0.2969; neighbours 1 Te at 1.84 Å
Volume 73.9 Å³ per formula unit, formation energy -10.72 eV per formula unit

ThZrF8
Space group P2_1/c (No. 14), 80 atoms in the conventional cell
Cell: a = 8.209 Å, b = 8.499 Å, c = 16.319 Å, β = 100.70 °
Th ×4 at 0.7783 0.9070 0.8220; neighbours 9 F at 2.27–2.40 Å
Th ×4 at 0.6654 0.4025 0.8893; neighbours 9 F at 2.27–2.46 Å
Zr ×4 at 0.2950 0.7765 0.8639; neighbours 7 F at 2.03–2.11 Å
Zr ×4 at 0.8256 0.7647 0.0789; neighbours 7 F at 2.01–2.11 Å
F ×4 at 0.5798 0.7223 0.0740; neighbours 1 Zr at 2.04 Å, 1 Th at 2.45 Å
F ×4 at 0.0422 0.7932 0.8533; neighbours 1 Zr at 2.06 Å, 1 Th at 2.34 Å
F ×4 at 0.4550 0.5897 0.9046; neighbours 1 Zr at 2.09 Å, 1 Th at 2.39 Å
F ×4 at 0.0449 0.6328 0.0902; neighbours 1 Zr at 2.10 Å, 1 Th at 2.36 Å
F ×4 at 0.2557 0.8740 0.7481; neighbours 1 Zr at 2.04 Å, 1 Th at 2.46 Å
F ×4 at 0.8459 0.7140 0.2008; neighbours 1 Zr at 2.01 Å, 1 Th at 2.38 Å
F ×4 at 0.8383 0.8670 0.9682; neighbours 1 Zr at 2.02 Å, 1 Th at 2.37 Å
F ×4 at 0.5285 0.8645 0.8756; neighbours 1 Zr at 2.03 Å, 1 Th at 2.40 Å
F ×4 at 0.7926 0.0895 0.7112; neighbours 1 Zr at 2.05 Å, 1 Th at 2.40 Å
F ×4 at 0.2672 0.7440 0.9851; neighbours 1 Zr at 2.05 Å, 1 Th at 2.38 Å
F ×4 at 0.9786 0.0879 0.8762; neighbours 1 Zr at 2.06 Å, 1 Th at 2.30 Å
F ×4 at 0.2736 0.0131 0.9004; neighbours 2 Zr at 2.11 Å
F ×4 at 0.4515 0.3893 0.7789; neighbours 2 Th at 2.27 Å
F ×4 at 0.6603 0.1425 0.8515; neighbours 2 Th at 2.29–2.31 Å
F ×4 at 0.7719 0.5703 0.0029; neighbours 1 Zr at 2.06 Å, 1 Th at 2.37 Å
F ×4 at 0.7325 0.6404 0.8359; neighbours 2 Th at 2.31 Å
Volume 139.9 Å³ per formula unit, formation energy -41.93 eV per formula unit

TiF4
Space group P-1 (No. 2), 10 atoms in the conventional cell
Cell: a = 4.901 Å, b = 4.978 Å, c = 5.828 Å, α = 109.08 °, β = 90.15 °, γ = 98.37 °
Ti ×2 at 0.7484 0.4945 0.3241; neighbours 6 F at 1.73–2.08 Å
F ×2 at 0.5991 0.7132 0.6565; neighbours 2 Ti at 1.88–2.08 Å
F ×2 at 0.8544 0.2517 0.0668; neighbours 1 Ti at 1.73 Å
F ×2 at 0.9026 0.2899 0.5416; neighbours 2 Ti at 1.90–2.07 Å
F ×2 at 0.6423 0.7403 0.2039; neighbours 1 Ti at 1.73 Å
Volume 66.4 Å³ per formula unit, formation energy -17.17 eV per formula unit

TiF3
Space group C2/m (No. 12), 8 atoms in the conventional cell
Cell: a = 5.537 Å, b = 5.561 Å, c = 3.924 Å, β = 90.10 °
Ti ×2 at 0.5000 0.5000 0.0000; neighbours 6 F at 1.96 Å
F ×4 at 0.7500 0.2500 0.0000; neighbours 2 Ti at 1.96 Å
F ×2 at 0.5000 0.5000 0.5000; neighbours 2 Ti at 1.96 Å
Volume 60.4 Å³ per formula unit, formation energy -14.30 eV per formula unit

TiF3
Space group Pm-3m (No. 221), 4 atoms in the conventional cell
Cell: a = 3.923 Å
Ti ×1 at 0.5000 0.5000 0.5000; neighbours 6 F at 1.96 Å
F ×3 at 0.0000 0.5000 0.5000; neighbours 2 Ti at 1.96 Å
Volume 60.4 Å³ per formula unit, formation energy -14.30 eV per formula unit
Same arrangement of atoms: Cu3N, IrO3, TaF3, AlF3

TiF4
Space group Pnma (No. 62), 60 atoms in the conventional cell
Cell: a = 22.435 Å, b = 3.847 Å, c = 9.506 Å
Ti ×4 at 0.5744 0.7500 0.6485; neighbours 6 F at 1.72–1.98 Å
Ti ×4 at 0.0984 0.7500 0.4479; neighbours 6 F at 1.73–1.97 Å
Ti ×4 at 0.7347 0.7500 0.8019; neighbours 6 F at 1.73–1.98 Å
F ×4 at 0.0705 0.7500 0.6435; neighbours 2 Ti at 1.96–1.98 Å
F ×4 at 0.4970 0.7500 0.6390; neighbours 1 Ti at 1.74 Å
F ×4 at 0.7927 0.7500 0.9223; neighbours 1 Ti at 1.73 Å
F ×4 at 0.7733 0.7500 0.3041; neighbours 2 Ti at 1.93 Å
F ×4 at 0.4206 0.7500 0.3349; neighbours 2 Ti at 1.93 Å
F ×4 at 0.5253 0.7500 0.1129; neighbours 1 Ti at 1.74 Å
F ×4 at 0.0904 0.7500 0.0288; neighbours 1 Ti at 1.72 Å
F ×4 at 0.1605 0.7500 0.8098; neighbours 2 Ti at 1.97 Å
F ×4 at 0.3991 0.7500 0.9656; neighbours 2 Ti at 1.93 Å
F ×4 at 0.2743 0.7500 0.8553; neighbours 1 Ti at 1.74 Å
F ×4 at 0.6359 0.7500 0.2112; neighbours 1 Ti at 1.73 Å
F ×4 at 0.1761 0.7500 0.5452; neighbours 2 Ti at 1.96 Å
Volume 68.4 Å³ per formula unit, formation energy -17.33 eV per formula unit

TiF2
Space group Fm-3m (No. 225), 12 atoms in the conventional cell
Cell: a = 5.123 Å
Ti ×4 at 0.0000 0.5000 0.5000; neighbours 8 F at 2.22 Å
F ×8 at 0.7500 0.2500 0.7500; neighbours 4 Ti at 2.22 Å
Volume 33.6 Å³ per formula unit, formation energy -9.51 eV per formula unit
Same arrangement of atoms: Li2Se, SnO2, BaCl2, Rb2O

# Relaxed crystal structures (±0.03 eV per atom)

TiF3
Space group C2/c (No. 15), 16 atoms in the conventional cell
Cell: a = 9.228 Å, b = 5.236 Å, c = 5.538 Å, β = 124.06 °
Ti ×4 at 0.2500 0.7500 0.0000; neighbours 6 F at 1.91–2.01 Å
F ×4 at 0.0000 0.3446 0.2500; neighbours 2 Ti at 1.98 Å
F ×8 at 0.2973 0.5342 0.7513; neighbours 2 Ti at 1.91–2.01 Å
Volume 55.4 Å³ per formula unit, formation energy -14.37 eV per formula unit

---

Tl2TiF6
Space group P-3m1 (No. 164), 9 atoms in the conventional cell
Cell: a = 5.899 Å, c = 4.753 Å
Ti ×1 at 0.0000 0.0000 0.0000; neighbours 6 F at 1.87 Å
Tl ×2 at 0.6667 0.3333 0.3116; neighbours 9 F at 2.90–2.99 Å
F ×6 at 0.8488 0.1512 0.7799; neighbours 1 Ti at 1.87 Å, 3 Tl at 2.90–2.99 Å
Volume 143.2 Å³ per formula unit, formation energy -25.45 eV per formula unit

---

Tl3TiF6
Space group I4/mmm (No. 139), 20 atoms in the conventional cell
Cell: a = 6.461 Å, c = 9.006 Å
Ti ×2 at 0.0000 0.0000 0.0000; neighbours 6 F at 1.91–1.98 Å
Tl ×2 at 0.5000 0.5000 0.0000; neighbours 6 F at 2.59 Å
Tl ×4 at 0.5000 0.0000 0.7500
F ×8 at 0.7829 0.7829 0.0000; neighbours 1 Ti at 1.98 Å, 1 Tl at 2.59 Å
F ×4 at 0.0000 0.0000 0.2122; neighbours 1 Ti at 1.91 Å, 1 Tl at 2.59 Å
Volume 188.0 Å³ per formula unit, formation energy -24.60 eV per formula unit

---

YTi3F15
Space group P2_1/m (No. 11), 38 atoms in the conventional cell
Cell: a = 5.912 Å, b = 11.256 Å, c = 8.315 Å, β = 101.57 °
Y ×2 at 0.5072 0.2500 0.4858; neighbours 7 F at 1.97–2.32 Å
Ti ×2 at 0.0000 0.5000 0.5000; neighbours 6 F at 1.84–1.88 Å
Ti ×4 at 0.6514 0.3931 0.0957; neighbours 7 F at 1.73–2.04 Å
F ×2 at 0.8149 0.2500 0.2145; neighbours 2 Ti at 2.03 Å
F ×2 at 0.4878 0.2500 0.0174; neighbours 2 Ti at 1.92 Å
F ×2 at 0.5548 0.2500 0.7268; neighbours 1 Y at 1.97 Å
F ×4 at 0.0999 0.5361 0.7233; neighbours 2 Ti at 1.88–2.04 Å
F ×4 at 0.1950 0.6172 0.4537; neighbours 1 Ti at 1.84 Å, 1 Y at 2.29 Å
F ×4 at 0.6051 0.5634 0.0860; neighbours 2 Ti at 1.94–1.98 Å
F ×4 at 0.7694 0.8871 0.4927; neighbours 1 Ti at 1.86 Å, 1 Y at 2.28 Å
F ×4 at 0.4829 0.1183 0.2683; neighbours 1 Ti at 1.91 Å, 1 Y at 2.32 Å
F ×4 at 0.1440 0.8919 0.0261; neighbours 1 Ti at 1.73 Å
Volume 271.1 Å³ per formula unit, formation energy -68.48 eV per formula unit

---

ZnTiF5
Space group P2_1/c (No. 14), 28 atoms in the conventional cell
Cell: a = 5.255 Å, b = 9.898 Å, c = 7.520 Å, β = 112.14 °
Ti ×4 at 0.4646 0.7577 0.0808; neighbours 6 F at 1.89–2.07 Å
Zn ×4 at 0.0252 0.9973 0.2209; neighbours 5 F at 1.90–2.11 Å
F ×4 at 0.1462 0.8925 0.0370; neighbours 2 Zn at 2.01–2.11 Å, 1 Ti at 2.07 Å
F ×4 at 0.2314 0.6144 0.9486; neighbours 1 Ti at 1.89 Å, 1 Zn at 1.98 Å
F ×4 at 0.3144 0.4119 0.3043; neighbours 1 Ti at 1.92 Å, 1 Zn at 1.92 Å
F ×4 at 0.1901 0.1558 0.3572; neighbours 1 Zn at 1.90 Å, 1 Ti at 1.97 Å
F ×4 at 0.4545 0.6875 0.3243; neighbours 2 Ti at 1.98 Å
Volume 90.6 Å³ per formula unit, formation energy -22.08 eV per formula unit

---

ZnTiF5
Space group C2/c (No. 15), 28 atoms in the conventional cell
Cell: a = 8.513 Å, b = 6.234 Å, c = 7.450 Å, β = 116.16 °
Ti ×4 at 0.5000 0.5000 0.5000; neighbours 6 F at 1.90–2.02 Å
Zn ×4 at 0.0000 0.5255 0.2500; neighbours 5 F at 1.95–2.16 Å
F ×4 at 0.5000 0.6275 0.7500; neighbours 2 Ti at 2.02 Å, 1 Zn at 2.16 Å
F ×8 at 0.7549 0.9564 0.8632; neighbours 1 Ti at 1.90 Å, 1 Zn at 1.95 Å
F ×8 at 0.4733 0.1930 0.5449; neighbours 1 Ti at 1.97 Å, 1 Zn at 1.98 Å
Volume 88.7 Å³ per formula unit, formation energy -22.13 eV per formula unit

---

ZnTiF4
Space group P4/mmm (No. 123), 6 atoms in the conventional cell
Cell: a = 3.556 Å, c = 5.064 Å
Ti ×1 at 0.0000 0.0000 0.0000; neighbours 8 F at 2.20 Å
Zn ×1 at 0.5000 0.5000 0.5000; neighbours 8 F at 2.16 Å
F ×4 at 0.0000 0.5000 0.2561; neighbours 2 Zn at 2.16 Å, 2 Ti at 2.20 Å
Volume 64.0 Å³ per formula unit, formation energy -17.13 eV per formula unit

---

ZrTiF6
Space group Immm (No. 71), 16 atoms in the conventional cell
Cell: a = 5.806 Å, b = 5.841 Å, c = 8.236 Å
Zr ×2 at 0.5000 0.5000 0.0000; neighbours 6 F at 2.00 Å
Ti ×2 at 0.5000 0.5000 0.5000; neighbours 6 F at 2.11 Å
F ×8 at 0.7563 0.7572 0.5000; neighbours 1 Zr at 2.00 Å, 1 Ti at 2.11 Å
F ×4 at 0.5000 0.5000 0.2433; neighbours 1 Zr at 2.00 Å, 1 Ti at 2.11 Å
Volume 139.7 Å³ per formula unit, formation energy -29.10 eV per formula unit